# K3Q, Q = Na, Rb and Cs, space group P6_3/mmc (No. 194) (calculated, machine-learned potential, ±5 kJ/mol per atom)

K3Na: a 8.872 Å; c 7.153 Å; volume per formula unit 243.8 Å³; formation energy 5 kJ/mol. K3Rb: a 9.458 Å; c 7.695 Å; volume per formula unit 298.1 Å³; formation energy 2 kJ/mol. K3Cs: a 9.655 Å; c 7.853 Å; volume per formula unit 317.0 Å³; formation energy 4 kJ/mol.

---

# KAO3, A = Tb, Dy, Tm, Yb and Lu, space group Pm-3m (No. 221) (±0.03 eV per atom)

- KTbO3: a 4.240 Å, A–O distance 2.12 Å, energy of formation −11.61 eV per formula unit
- KDyO3: a 4.264 Å, A–O distance 2.13 Å, energy of formation −10.49 eV per formula unit
- KTmO3: a 4.348 Å, A–O distance 2.17 Å, energy of formation −10.14 eV per formula unit
- KYbO3: a 4.367 Å, A–O distance 2.18 Å, energy of formation −9.43 eV per formula unit
- KLuO3: a 4.376 Å, A–O distance 2.19 Å, energy of formation −10.02 eV per formula unit

---

# RMg14Cu, R = Na, K and Rb, space group P-6m2 (No. 187) (±5 kJ/mol per atom)

NaMg14Cu: a 6.338 Å; c 10.194 Å; R–Mg distance 3.17 Å; formation energy 76 kJ/mol. KMg14Cu: a 6.440 Å; c 10.407 Å; R–Mg distance 3.22 Å; formation energy 197 kJ/mol. RbMg14Cu: a 6.466 Å; c 10.543 Å; R–Mg distance 3.23 Å; formation energy 259 kJ/mol.